Relaxed crystal structures (computed, from a machine-learned potential, ±0.05 eV per atom)

### Rb3TmO3
Space group C2/m (No. 12), 28 atoms in the conventional cell
Cell: a = 7.611 Å, b = 12.099 Å, c = 7.122 Å, β = 99.13 °
Rb ×4 at 0.6392 0.0000 0.8611
Rb ×4 at 0.5000 0.7024 0.0000
Rb ×4 at 0.5000 0.2402 0.5000
Tm ×4 at 0.8205 0.0000 0.3521
O ×4 at 0.8997 0.0000 0.6578
O ×8 at 0.6916 0.1399 0.2316
Volume 161.9 Å³ per formula unit, formation energy -15.21 eV per formula unit

### SrBr2
Space group Pnma (No. 62), 12 atoms in the conventional cell
Cell: a = 11.225 Å, b = 4.688 Å, c = 7.716 Å
Sr ×4 at 0.8327 0.2500 0.6396
Br ×4 at 0.3897 0.7500 0.1156
Br ×4 at 0.1232 0.2500 0.1159
Volume 101.5 Å³ per formula unit, formation energy -7.34 eV per formula unit

### LiLa2HO3
Space group Immm (No. 71), 14 atoms in the conventional cell
Cell: a = 3.549 Å, b = 3.743 Å, c = 12.898 Å
Li ×2 at 0.0000 0.5000 0.5000
La ×4 at 0.5000 0.0000 0.3639
H ×2 at 0.5000 0.5000 0.5000
O ×2 at 0.0000 0.0000 0.5000
O ×4 at 0.0000 0.5000 0.3232
Volume 85.7 Å³ per formula unit, formation energy -19.70 eV per formula unit

### Na3Mn5O12
Space group P2/m (No. 10), 20 atoms in the conventional cell
Cell: a = 4.916 Å, b = 8.445 Å, c = 5.797 Å, β = 107.84 °
Na ×2 at 0.0000 0.2044 0.5000
Na ×1 at 0.5000 0.0000 0.5000
Mn ×2 at 0.0000 0.3237 0.0000
Mn ×2 at 0.5000 0.1601 0.0000
Mn ×1 at 0.5000 0.5000 0.0000
O ×4 at 0.7317 0.3323 0.1777
O ×2 at 0.7019 0.0000 0.2000
O ×4 at 0.7513 0.1835 0.8091
O ×2 at 0.7716 0.5000 0.8299
Volume 229.1 Å³ per formula unit, formation energy -35.95 eV per formula unit